# Crystal structures (computed, ±0.7 kcal/mol per atom)

Sr3MgFe2O6
Space group P4/mmm (No. 123), 12 atoms in the conventional cell
Cell: a = 3.994 Å, c = 10.246 Å
Sr ×2 at 0.5000 0.5000 0.3393; neighbours 8 O at 2.59–2.67 Å
Sr ×1 at 0.5000 0.5000 0.0000; neighbours 8 O at 2.63 Å
Mg ×1 at 0.0000 0.0000 0.5000; neighbours 4 O at 2.00 Å
Fe ×2 at 0.0000 0.0000 0.8331; neighbours 4 O at 2.00 Å
O ×2 at 0.0000 0.5000 0.5000; neighbours 2 Mg at 2.00 Å, 4 Sr at 2.59 Å
O ×4 at 0.0000 0.5000 0.8335; neighbours 2 Fe at 2.00 Å, 4 Sr at 2.63–2.67 Å
Volume 163.5 Å³ per formula unit, formation energy -685 kcal/mol

Sr4MgFe4O11
Space group P1 (No. 1), 20 atoms in the conventional cell
Cell: a = 6.046 Å, b = 6.773 Å, c = 7.480 Å, α = 69.20 °, β = 74.82 °, γ = 81.67 °
Sr ×1 at 0.1546 0.2305 0.3241; neighbours 8 O at 2.44–3.29 Å
Sr ×1 at 0.0533 0.7200 0.7744; neighbours 8 O at 2.44–3.20 Å
Sr ×1 at 0.4286 0.0144 0.9388; neighbours 8 O at 2.38–3.09 Å
Sr ×1 at 0.5861 0.5766 0.4069; neighbours 6 O at 2.45–2.86 Å
Mg ×1 at 0.7787 0.1827 0.1283; neighbours 4 O at 1.91–1.94 Å
Fe ×1 at 0.5809 0.0059 0.5285; neighbours 5 O at 1.91–2.10 Å
Fe ×1 at 0.5180 0.5556 0.9482; neighbours 4 O at 1.82–1.96 Å
Fe ×1 at 0.0817 0.7338 0.2989; neighbours 4 O at 1.82–1.90 Å
Fe ×1 at 0.9695 0.2410 0.7401; neighbours 5 O at 1.89–2.09 Å
O ×1 at 0.7949 0.0787 0.6403; neighbours 2 Fe at 1.91–2.05 Å, 3 Sr at 2.66–2.76 Å
O ×1 at 0.8085 0.9026 0.3168; neighbours 2 Fe at 1.87–2.06 Å, 1 Mg at 1.94 Å, 2 Sr at 2.54–3.29 Å
O ×1 at 0.0765 0.2613 0.9603; neighbours 1 Mg at 1.93 Å, 1 Fe at 1.97 Å, 3 Sr at 2.52–2.92 Å
O ×1 at 0.2124 0.6255 0.0890; neighbours 2 Fe at 1.90–1.96 Å, 3 Sr at 2.61–2.83 Å
O ×1 at 0.3015 0.8773 0.3185; neighbours 1 Fe at 1.82 Å, 4 Sr at 2.44–3.20 Å
O ×1 at 0.2425 0.0766 0.6645; neighbours 2 Fe at 1.93–2.10 Å, 3 Sr at 2.47–2.59 Å
O ×1 at 0.6997 0.6830 0.0287; neighbours 1 Fe at 1.82 Å, 3 Sr at 2.44–2.58 Å
O ×1 at 0.6449 0.2980 0.9042; neighbours 2 Fe at 1.91–2.09 Å, 1 Mg at 1.92 Å, 1 Sr at 2.38 Å
O ×1 at 0.0138 0.4951 0.5233; neighbours 2 Fe at 1.87–1.89 Å, 3 Sr at 2.64–2.88 Å
O ×1 at 0.5511 0.2676 0.3217; neighbours 1 Mg at 1.91 Å, 1 Fe at 1.92 Å, 2 Sr at 2.44 Å
O ×1 at 0.5028 0.7200 0.6907; neighbours 2 Fe at 1.87–1.93 Å, 3 Sr at 2.54–3.09 Å
Volume 275.9 Å³ per formula unit, formation energy -1085 kcal/mol

* * *

### Sr2MgFeO4
Space group I-4m2 (No. 119), 16 atoms in the conventional cell
Cell: a = 3.304 Å, c = 21.293 Å
Sr ×4 at 0.0000 0.5000 0.3786; neighbours 6 O at 2.33–2.71 Å
Mg ×2 at 0.0000 0.0000 0.5000; neighbours 4 O at 2.05 Å
Fe ×2 at 0.0000 0.5000 0.7500; neighbours 4 O at 1.98 Å
O ×4 at 0.0000 0.5000 0.5574; neighbours 2 Mg at 2.05 Å, 4 Sr at 2.71 Å
O ×4 at 0.0000 0.0000 0.3016; neighbours 2 Fe at 1.98 Å, 2 Sr at 2.33 Å
Volume 116.2 Å³ per formula unit, formation energy -437 kcal/mol

### Sr2MgFeO4
Space group Pmm2 (No. 25), 8 atoms in the conventional cell
Cell: a = 3.416 Å, b = 4.077 Å, c = 7.706 Å
Sr ×1 at 0.5000 0.0000 0.6651; neighbours 7 O at 2.44–2.72 Å
Sr ×1 at 0.0000 0.5000 0.3317; neighbours 7 O at 2.46–2.66 Å
Mg ×1 at 0.5000 0.0000 0.0849; neighbours 5 O at 2.03 Å
Fe ×1 at 0.0000 0.5000 0.9065; neighbours 5 O at 1.97–2.13 Å
O ×1 at 0.5000 0.0000 0.3481; neighbours 1 Mg at 2.03 Å, 5 Sr at 2.44–2.66 Å
O ×1 at 0.0000 0.5000 0.6514; neighbours 1 Fe at 1.97 Å, 5 Sr at 2.46–2.66 Å
O ×1 at 0.5000 0.5000 0.0725; neighbours 2 Mg at 2.04 Å, 2 Fe at 2.13 Å, 2 Sr at 2.63 Å
O ×1 at 0.0000 0.0000 0.9399; neighbours 2 Mg at 2.04 Å, 2 Fe at 2.05 Å, 2 Sr at 2.72 Å
Volume 107.3 Å³ per formula unit, formation energy -484 kcal/mol

### MgFe2Ta2O8
Space group P1 (No. 1), 13 atoms in the conventional cell
Cell: a = 3.903 Å, b = 6.342 Å, c = 6.672 Å, α = 103.74 °, β = 97.61 °, γ = 100.20 °
Mg ×1 at 0.6870 0.1406 0.5513; neighbours 6 O at 2.03–2.38 Å
Ta ×1 at 0.8575 0.7758 0.7752; neighbours 6 O at 1.88–2.08 Å
Ta ×1 at 0.1058 0.1808 0.1982; neighbours 6 O at 1.91–2.11 Å
Fe ×1 at 0.7693 0.6118 0.2352; neighbours 5 O at 1.98–2.42 Å
Fe ×1 at 0.2635 0.4091 0.8350; neighbours 6 O at 2.05–2.33 Å
O ×1 at 0.9462 0.8600 0.1011; neighbours 2 Ta at 1.94–2.08 Å, 1 Fe at 2.05 Å
O ×1 at 0.7361 0.8142 0.5055; neighbours 1 Ta at 1.88 Å, 1 Fe at 1.98 Å, 1 Mg at 2.07 Å
O ×1 at 0.6324 0.2238 0.2351; neighbours 2 Ta at 1.95–2.00 Å, 1 Mg at 2.29 Å, 1 Fe at 2.42 Å
O ×1 at 0.7536 0.4540 0.7529; neighbours 1 Ta at 1.97 Å, 2 Fe at 2.05–2.08 Å, 1 Mg at 2.07 Å
O ×1 at 0.2119 0.4869 0.1607; neighbours 1 Ta at 1.99 Å, 3 Fe at 2.09–2.16 Å
O ×1 at 0.3425 0.7387 0.7915; neighbours 2 Ta at 1.94–2.00 Å, 1 Fe at 2.15 Å
O ×1 at 0.1867 0.1936 0.4901; neighbours 1 Ta at 1.91 Å, 2 Mg at 2.03 Å, 1 Fe at 2.33 Å
O ×1 at 0.0074 0.1106 0.8682; neighbours 2 Ta at 2.02–2.11 Å, 1 Fe at 2.05 Å, 1 Mg at 2.38 Å
Volume 155.2 Å³ per formula unit, formation energy -756 kcal/mol

### Mg3Fe4Ta6O24
Space group P-1 (No. 2), 37 atoms in the conventional cell
Cell: a = 6.554 Å, b = 8.151 Å, c = 10.456 Å, α = 102.52 °, β = 104.49 °, γ = 108.43 °
Mg ×1 at 0.5000 0.0000 0.5000; neighbours 4 O at 1.91–2.09 Å
Mg ×2 at 0.5309 0.5238 0.8090; neighbours 5 O at 1.95–2.09 Å
Ta ×2 at 0.9238 0.4082 0.7280; neighbours 5 O at 1.79–2.44 Å
Ta ×2 at 0.8561 0.7935 0.6706; neighbours 6 O at 1.78–2.45 Å
Ta ×2 at 0.3874 0.0991 0.8873; neighbours 6 O at 1.83–2.34 Å
Fe ×2 at 0.2467 0.6566 0.6021; neighbours 6 O at 1.93–2.10 Å
Fe ×2 at 0.0020 0.8161 0.0048; neighbours 6 O at 1.88–2.11 Å
O ×2 at 0.7731 0.9227 0.5656; neighbours 1 Ta at 1.78 Å, 1 Mg at 2.09 Å
O ×2 at 0.4808 0.2645 0.7984; neighbours 1 Ta at 1.83 Å, 1 Mg at 2.01 Å
O ×2 at 0.7178 0.2447 0.5508; neighbours 1 Ta at 1.89 Å, 1 Mg at 1.91 Å, 1 Fe at 1.97 Å
O ×2 at 0.8945 0.5799 0.5650; neighbours 2 Ta at 1.97–2.44 Å, 2 Fe at 2.06–2.10 Å
O ×2 at 0.3331 0.2630 0.0224; neighbours 1 Ta at 1.91 Å, 1 Mg at 1.96 Å, 1 Fe at 2.01 Å
O ×2 at 0.7825 0.4990 0.2709; neighbours 1 Ta at 1.83 Å, 1 Mg at 1.95 Å, 1 Fe at 2.03 Å
O ×2 at 0.5562 0.6725 0.6700; neighbours 1 Ta at 1.90 Å, 1 Fe at 1.93 Å, 1 Mg at 2.09 Å
O ×2 at 0.9989 0.0327 0.1359; neighbours 2 Ta at 1.99–2.34 Å, 2 Fe at 2.00–2.11 Å
O ×2 at 0.7729 0.1229 0.2815; neighbours 2 Ta at 1.99–2.20 Å, 1 Fe at 2.00 Å
O ×2 at 0.0541 0.7161 0.1504; neighbours 1 Ta at 1.79 Å, 1 Fe at 1.88 Å
O ×2 at 0.8748 0.6081 0.8250; neighbours 2 Ta at 1.89–2.45 Å, 1 Fe at 2.01 Å, 1 Mg at 2.09 Å
O ×2 at 0.6730 0.0964 0.9794; neighbours 2 Ta at 1.89–2.34 Å, 1 Fe at 1.97 Å
Volume 485.7 Å³ per formula unit, formation energy -2242 kcal/mol